Crystal structures of MgPb2V4O12 (calculated, machine-learned potential, ±12 kJ/mol)

A) Cm, 271.4 Å³ per formula unit, energy above the lowest 56.1 kJ/mol; a = 15.657 Å, b = 3.718 Å, c = 9.768 Å, β = 107.3 °
   Mg: 4 O at 1.93–2.05 Å
   V: 5 O at 1.64–2.00 Å
   Pb: 5 O at 2.25–2.77 Å
   O: 1 to 3 V at 1.64–2.00 Å, 0 to 2 Mg at 1.93–2.05 Å, 0 to 2 Pb at 2.25–2.77 Å

B) P1, 271.9 Å³ per formula unit, energy above the lowest 74.4 kJ/mol; a = 3.729 Å, b = 8.097 Å, c = 9.727 Å, α = 70.4 °, β = 87.9 °, γ = 79.4 °
   Mg: 5 O at 1.96–2.26 Å
   V: 5 O at 1.61–2.01 Å
   Pb: 5 to 7 O at 2.21–2.95 Å
   O: 1 to 3 V at 1.61–2.01 Å, 0 to 2 Pb at 2.21–2.95 Å, 0 to 2 Mg at 1.96–2.26 Å

C) P-1, 281.6 Å³ per formula unit, energy above the lowest 116.9 kJ/mol; a = 3.613 Å, b = 8.085 Å, c = 10.669 Å, α = 67.9 °, β = 87.9 °, γ = 77.5 °
   Mg: 4 O at 1.96–2.06 Å
   V: 5 O at 1.64–2.05 Å
   Pb: 7 O at 2.37–2.71 Å
   O: 1 to 3 V at 1.64–2.05 Å, 0 to 2 Pb at 2.37–2.71 Å, 0 to 1 Mg at 1.96–2.06 Å

D) C2/m, 255.9 Å³ per formula unit, energy above the lowest 0.0 kJ/mol; a = 15.266 Å, b = 3.620 Å, c = 9.618 Å, β = 105.6 °
   Mg: 6 O at 2.03–2.25 Å
   V: 5 O at 1.63–2.05 Å
   Pb: 7 O at 2.25–2.89 Å
   O: 1 to 3 V at 1.63–2.05 Å, 0 to 2 Mg at 2.03–2.25 Å, 0 to 2 Pb at 2.25–2.89 Å


Crystal structures of MgPbV2O2F8 (±9 kJ/mol)

a) P-1, 213.5 Å³ per formula unit, energy above the lowest 0.0 kJ/mol
   Mg: 6 F at 1.93–2.00 Å
   V: 1 O at 1.60 Å, 5 F at 1.88–2.32 Å
   Pb: 4 F at 2.42–2.49 Å, 2 O at 2.52 Å
   O: 1 V at 1.60 Å, 1 Pb at 2.52 Å
   F: 1 to 2 V at 1.88–2.32 Å, 0 to 1 Pb at 2.42–2.49 Å, 0 to 1 Mg at 1.93–2.00 Å

b) P1, 186.3 Å³ per formula unit, energy above the lowest 14.3 kJ/mol
   Mg: 4 F at 1.89–1.99 Å, 1 O at 2.02 Å
   V: 1 O at 1.59–1.61 Å, 5 F at 1.89–2.18 Å
   Pb: 7 F at 2.29–2.94 Å
   O: 1 V at 1.59–1.61 Å, 0 to 1 Mg at 2.02 Å
   F: 1 to 2 V at 1.89–2.18 Å, 0 to 2 Pb at 2.29–2.94 Å, 0 to 1 Mg at 1.89–1.99 Å